## Relaxed crystal structures (computed, from a machine-learned potential, ±0.04 eV/atom)

### CeU5O12
Space group C2/m (No. 12), 36 atoms in the conventional cell
Cell: a = 6.654 Å, b = 11.528 Å, c = 6.657 Å, β = 109.47 °
Ce ×2 at 0.0000 0.5000 0.0000
U ×4 at 0.5000 0.3332 0.0000
U ×4 at 0.5000 0.1665 0.5000
U ×2 at 0.5000 0.5000 0.5000
O ×4 at 0.3881 0.5000 0.1315
O ×8 at 0.6245 0.3320 0.3773
O ×4 at 0.6317 0.0000 0.3877
O ×8 at 0.6289 0.1711 0.8695
Volume 240.7 Å³ per formula unit, formation energy -3.801 eV/atom

### Ce2UO6
Space group Immm (No. 71), 18 atoms in the conventional cell
Cell: a = 3.820 Å, b = 5.401 Å, c = 11.451 Å
Ce ×4 at 0.0000 0.0000 0.6670
U ×2 at 0.5000 0.5000 0.5000
O ×8 at 0.5000 0.2516 0.6653
O ×4 at 0.5000 0.7533 0.0000
Volume 118.1 Å³ per formula unit, formation energy -3.815 eV/atom

### Ce8U2O21
Space group P1 (No. 1), 31 atoms in the conventional cell
Cell: a = 5.392 Å, b = 5.425 Å, c = 13.822 Å, α = 89.80 °, β = 79.33 °, γ = 89.83 °
Ce ×1 at 0.3971 0.0163 0.2018
Ce ×1 at 0.3093 0.5114 0.4005
Ce ×1 at 0.2195 0.0098 0.5960
Ce ×1 at 0.8870 0.5278 0.2035
Ce ×1 at 0.1261 0.5155 0.7937
Ce ×1 at 0.8132 0.0127 0.3958
Ce ×1 at 0.7171 0.5086 0.5963
Ce ×1 at 0.6250 0.0084 0.7943
U ×1 at 0.0045 0.9755 0.0131
U ×1 at 0.5304 0.4851 0.9893
O ×1 at 0.1157 0.7598 0.3082
O ×1 at 0.0162 0.2556 0.4962
O ×1 at 0.6017 0.2615 0.2988
O ×1 at 0.5149 0.7644 0.4974
O ×1 at 0.3847 0.3162 0.8754
O ×1 at 0.4171 0.2502 0.6910
O ×1 at 0.1653 0.5986 0.0616
O ×1 at 0.3051 0.8032 0.8930
O ×1 at 0.9246 0.7666 0.6989
O ×1 at 0.8073 0.7339 0.9000
O ×1 at 0.3253 0.1422 0.0494
O ×1 at 0.1128 0.2770 0.2934
O ×1 at 0.9871 0.9488 0.1656
O ×1 at 0.8526 0.2334 0.9038
O ×1 at 0.7231 0.2743 0.0967
O ×1 at 0.6439 0.7449 0.0935
O ×1 at 0.6024 0.7599 0.3004
O ×1 at 0.5197 0.2619 0.4961
O ×1 at 0.4262 0.7517 0.6961
O ×1 at 0.0098 0.7579 0.5017
O ×1 at 0.9152 0.2671 0.6986
Volume 397.3 Å³ per formula unit, formation energy -3.694 eV/atom

### CeVO2
Space group I4_1/amd (No. 141), 32 atoms in the conventional cell, origin choice 2
Cell: a = 6.209 Å, c = 11.969 Å
Ce ×8 at 0.0000 0.5000 0.0000
V ×8 at 0.5000 0.0000 0.0000
O ×16 at 0.7163 0.7500 0.0485
Volume 57.7 Å³ per formula unit, formation energy -2.404 eV/atom
Same arrangement of atoms: SrOsO2, HoCrO2